Crystal structures (computed, ±1.2 kcal/mol per atom)

NbSe2
Space group P6_3/mmc (No. 194), 6 atoms in the conventional cell
Cell: a = 3.437 Å, c = 12.513 Å
Nb ×2 at 0.0000 0.0000 0.7500; neighbours 6 Se at 2.59 Å
Se ×4 at 0.3333 0.6667 0.1166; neighbours 3 Nb at 2.59 Å
Volume 64.0 Å³ per formula unit, formation energy −67 kcal/mol
Same arrangement of atoms: TaSe2, NbS2, TaS2, Hf2S

MgSc2Fe2O6
Space group R3m (No. 160), 33 atoms in the conventional cell
Cell: a = 3.221 Å, c = 42.694 Å
Mg ×3 at 0.0000 0.0000 0.4262; neighbours 6 O at 2.02–2.37 Å
Sc ×3 at 0.0000 0.0000 0.1556; neighbours 7 O at 2.06–2.94 Å
Sc ×3 at 0.0000 0.0000 0.2966; neighbours 6 O at 2.09–2.15 Å
Fe ×3 at 0.6667 0.3333 0.3651; neighbours 2 O at 1.83–1.86 Å
Fe ×3 at 0.3333 0.6667 0.2261; neighbours 5 O at 1.86–2.13 Å
O ×3 at 0.0000 0.0000 0.2244; neighbours 3 Fe at 1.86 Å, 1 Sc at 2.94 Å
O ×3 at 0.6667 0.3333 0.4079; neighbours 1 Fe at 1.83 Å, 3 Mg at 2.02 Å
O ×3 at 0.6667 0.3333 0.3217; neighbours 1 Fe at 1.86 Å, 3 Sc at 2.15 Å
O ×3 at 0.3333 0.6667 0.4605; neighbours 3 Sc at 2.22 Å, 3 Mg at 2.37 Å
O ×3 at 0.3333 0.6667 0.2742; neighbours 1 Fe at 2.06 Å, 3 Sc at 2.09 Å
O ×3 at 0.3333 0.6667 0.1763; neighbours 3 Sc at 2.06 Å, 1 Fe at 2.13 Å
Volume 127.9 Å³ per formula unit, formation energy −710 kcal/mol

Na2PtH6O6
Space group P-3 (No. 147), 15 atoms in the conventional cell
Cell: a = 5.791 Å, c = 4.577 Å
Na ×2 at 0.6667 0.3333 0.4451; neighbours 6 O at 2.32–2.42 Å
H ×6 at 0.1857 0.3292 0.0983; neighbours 1 O at 0.97 Å
Pt ×1 at 0.0000 0.0000 0.5000; neighbours 6 O at 2.01 Å
O ×6 at 0.2789 0.2985 0.2565; neighbours 1 H at 0.97 Å, 1 Pt at 2.01 Å, 2 Na at 2.32–2.42 Å
Volume 132.9 Å³ per formula unit, formation energy −428 kcal/mol

Ba2Cu3NdO7
Space group Pmmm (No. 47), 13 atoms in the conventional cell
Cell: a = 3.838 Å, b = 3.890 Å, c = 11.673 Å
Ba ×2 at 0.0000 0.5000 0.8188; neighbours 10 O at 2.75–2.96 Å
Nd ×1 at 0.0000 0.5000 0.5000; neighbours 8 O at 2.43–2.45 Å
Cu ×2 at 0.5000 0.0000 0.6500; neighbours 5 O at 1.94–2.24 Å
Cu ×1 at 0.5000 0.0000 0.0000; neighbours 4 O at 1.84–1.95 Å
O ×2 at 0.5000 0.0000 0.8420; neighbours 2 Cu at 1.84–2.24 Å, 4 Ba at 2.75 Å
O ×2 at 0.5000 0.5000 0.6273; neighbours 2 Cu at 1.96 Å, 2 Nd at 2.43 Å, 2 Ba at 2.95 Å
O ×2 at 0.0000 0.0000 0.6273; neighbours 2 Cu at 1.94 Å, 2 Nd at 2.45 Å, 2 Ba at 2.96 Å
O ×1 at 0.5000 0.5000 0.0000; neighbours 2 Cu at 1.95 Å, 4 Ba at 2.86 Å
Volume 174.3 Å³ per formula unit, formation energy −624 kcal/mol

SrCa7Mn6Al2O23
Space group P1 (No. 1), 156 atoms in the conventional cell
Cell: a = 10.532 Å, b = 10.581 Å, c = 14.890 Å, α = 89.71 °, β = 89.92 °, γ = 89.62 °
Sr: neighbours 8 to 12 O at 2.37–3.17 Å
Ca: neighbours 9 to 12 O at 2.25–3.14 Å
Mn: neighbours 5 to 6 O at 1.78–2.27 Å
Al: neighbours 4 to 6 O at 1.71–1.97 Å
O: neighbours 0 to 2 Mn at 1.78–2.27 Å, 0 to 2 Al at 1.71–1.97 Å, 1 to 4 Ca at 2.25–3.14 Å, 0 to 3 Sr at 2.37–3.17 Å
Volume 414.8 Å³ per formula unit, formation energy −2439 kcal/mol

LiCoPO4
Space group P6_422 (No. 181), 84 atoms in the conventional cell
Cell: a = 10.523 Å, c = 11.186 Å
Li ×6 at 0.5000 0.5000 0.3597; neighbours 4 O at 2.00 Å
Li ×3 at 0.5000 0.5000 0.6667; neighbours 4 O at 2.12 Å
Li ×3 at 0.0000 0.0000 0.5000; neighbours 4 O at 2.03 Å
Co ×6 at 0.7568 0.7568 0.6667; neighbours 4 O at 1.92 Å
Co ×6 at 0.7634 0.5268 0.0000; neighbours 4 O at 1.91–1.95 Å
P ×6 at 0.7501 0.7501 0.1667; neighbours 4 O at 1.53 Å
P ×6 at 0.7431 0.4863 0.5000; neighbours 4 O at 1.53 Å
O ×12 at 0.8741 0.7807 0.8057; neighbours 1 P at 1.54 Å, 1 Co at 1.92 Å, 1 Li at 2.03 Å
O ×12 at 0.6836 0.6465 0.0598; neighbours 1 P at 1.53 Å, 1 Co at 1.95 Å, 1 Li at 2.01 Å
O ×12 at 0.7111 0.5735 0.5927; neighbours 1 P at 1.53 Å, 1 Co at 1.93 Å, 1 Li at 2.12 Å
O ×12 at 0.6038 0.4059 0.8960; neighbours 1 P at 1.54 Å, 1 Co at 1.91 Å, 1 Li at 2.00 Å
Volume 89.4 Å³ per formula unit, formation energy −358 kcal/mol
Same arrangement of atoms: LiCuPO4